Crystal structures (calculated, from a machine-learned potential, ±0.05 eV/atom)

CaFe5O7
Space group P-1 (No. 2), 52 atoms in the conventional cell
Cell: a = 5.239 Å, b = 6.019 Å, c = 17.743 Å, α = 89.82 °, β = 89.95 °, γ = 73.16 °
Ca ×2; neighbours 8 O at 2.28–2.75 Å
Ca ×2; neighbours 8 O at 2.28–2.75 Å
Fe ×2; neighbours 6 O at 1.96–2.24 Å
Fe ×2; neighbours 6 O at 1.97–2.22 Å
Fe ×2; neighbours 6 O at 1.89–2.34 Å
Fe ×2; neighbours 6 O at 1.91–2.28 Å
Fe ×1; neighbours 6 O at 2.07–2.14 Å
Fe ×1; neighbours 6 O at 2.06–2.15 Å
Fe ×2; neighbours 6 O at 1.98–2.26 Å
Fe ×2; neighbours 6 O at 1.97–2.22 Å
Fe ×2; neighbours 6 O at 1.91–2.26 Å
Fe ×2; neighbours 6 O at 1.90–2.32 Å
Fe ×1; neighbours 6 O at 2.07–2.14 Å
Fe ×1; neighbours 6 O at 2.06–2.15 Å
O ×2; neighbours 2 Fe at 1.90 Å, 2 Ca at 2.29 Å
O ×2; neighbours 5 Fe at 2.05–2.20 Å, 1 Ca at 2.73 Å
O ×2; neighbours 5 Fe at 2.05–2.19 Å, 1 Ca at 2.75 Å
O ×2; neighbours 6 Fe at 2.06–2.28 Å
O ×2; neighbours 6 Fe at 2.07–2.34 Å
O ×2; neighbours 3 Fe at 1.97–2.05 Å, 2 Ca at 2.40 Å
O ×2; neighbours 3 Fe at 1.96–2.06 Å, 2 Ca at 2.40 Å
O ×2; neighbours 2 Fe at 1.89 Å, 2 Ca at 2.28 Å
O ×2; neighbours 5 Fe at 2.05–2.19 Å, 1 Ca at 2.75 Å
O ×2; neighbours 5 Fe at 2.05–2.19 Å, 1 Ca at 2.74 Å
O ×2; neighbours 6 Fe at 2.06–2.32 Å
O ×2; neighbours 6 Fe at 2.05–2.26 Å
O ×2; neighbours 3 Fe at 1.97–2.06 Å, 2 Ca at 2.40 Å
O ×2; neighbours 3 Fe at 1.98–2.05 Å, 2 Ca at 2.41 Å
Volume 133.9 Å³ per formula unit, formation energy -1.832 eV/atom

Sr2Ge
Space group Pnma (No. 62), 12 atoms in the conventional cell
Cell: a = 8.110 Å, b = 5.139 Å, c = 9.553 Å
Sr ×4; neighbours 4 Ge at 3.17–3.24 Å, 8 Sr at 3.75–4.00 Å
Sr ×4; neighbours 5 Ge at 3.26–3.82 Å, 10 Sr at 3.75–4.30 Å
Ge ×4; neighbours 9 Sr at 3.17–3.82 Å
Volume 99.5 Å³ per formula unit, formation energy -0.597 eV/atom

V2Si2O7
Space group Fd-3m (No. 227), 88 atoms in the conventional cell
Cell: a = 9.075 Å
V ×16; neighbours 8 O at 1.96–2.24 Å
Si ×16; neighbours 6 O at 1.75 Å
O ×8; neighbours 4 V at 1.96 Å
O ×48; neighbours 2 Si at 1.75 Å, 2 V at 2.24 Å
Volume 93.4 Å³ per formula unit, formation energy -2.825 eV/atom
Same arrangement of atoms: Cd2Os2O7, Sc2Pt2O7, Nd2Ti2O7, Hg2Sb2O7

Cs2MoNCl4O2
Space group Ama2 (No. 40), 40 atoms in the conventional cell
Cell: a = 8.407 Å, b = 16.827 Å, c = 7.192 Å
Cs ×4; neighbours 3 O at 3.28–3.96 Å, 8 Cl at 3.46–3.68 Å
Cs ×4; neighbours 3 O at 3.06–4.02 Å, 8 Cl at 3.49–3.57 Å
Mo ×4; neighbours 1 O at 1.69 Å, 1 N at 2.10 Å, 4 Cl at 2.41–2.46 Å
N ×4; neighbours 1 O at 1.19 Å, 1 Mo at 2.10 Å
Cl ×8; neighbours 1 Mo at 2.46 Å, 4 Cs at 3.46–3.53 Å
Cl ×8; neighbours 1 Mo at 2.41 Å, 4 Cs at 3.49–3.68 Å
O ×4; neighbours 1 N at 1.19 Å, 3 Cs at 3.06–3.96 Å
O ×4; neighbours 1 Mo at 1.69 Å, 3 Cs at 3.24–4.02 Å
Volume 254.4 Å³ per formula unit, formation energy -1.392 eV/atom

Pm2S3
Space group R-3c (No. 167), 30 atoms in the conventional cell
Cell: a = 7.073 Å, c = 18.563 Å
Pm ×12; neighbours 6 S at 2.76–2.84 Å
S ×18; neighbours 4 Pm at 2.76–2.84 Å
Volume 134.0 Å³ per formula unit, formation energy -2.360 eV/atom
Same arrangement of atoms: Co2S3, Ga2O3, Al2S3, Ac2S3

Re2SCl4O8
Space group C2/c (No. 15), 120 atoms in the conventional cell
Cell: a = 14.983 Å, b = 15.341 Å, c = 9.411 Å, β = 98.86 °
Re ×8; neighbours 4 O at 1.68–2.19 Å, 2 Cl at 2.27 Å
Re ×8; neighbours 4 O at 1.68–2.16 Å, 2 Cl at 2.27 Å
S ×8; neighbours 4 O at 1.46 Å
Cl ×8; neighbours 1 Re at 2.28 Å
Cl ×8; neighbours 1 Re at 2.27 Å
Cl ×8; neighbours 1 Re at 2.27 Å
Cl ×8; neighbours 1 Re at 2.28 Å
O ×8; neighbours 1 Re at 1.68 Å
O ×8; neighbours 1 Re at 1.68 Å
O ×8; neighbours 1 Re at 1.68 Å
O ×8; neighbours 1 Re at 1.68 Å
O ×8; neighbours 1 S at 1.47 Å, 1 Re at 2.18 Å
O ×8; neighbours 1 S at 1.47 Å, 1 Re at 2.15 Å
O ×8; neighbours 1 S at 1.47 Å, 1 Re at 2.19 Å
O ×8; neighbours 1 S at 1.46 Å, 1 Re at 2.16 Å
Volume 267.1 Å³ per formula unit, formation energy -1.220 eV/atom